# Relaxed crystal structure (calculated, machine-learned potential, ±0.7 kcal/mol per atom)

Cu3SbSe3
Space group Pnma (No. 62), 28 atoms in the conventional cell
Cell: a = 7.970 Å, b = 10.523 Å, c = 6.809 Å
Cu ×4 at 0.1916 0.7500 0.5695; neighbours 4 Se at 2.48–2.51 Å
Cu ×8 at 0.5946 0.5438 0.7481; neighbours 4 Se at 2.36–2.83 Å
Sb ×4 at 0.2545 0.2500 0.6075; neighbours 3 Se at 2.58–2.62 Å
Se ×8 at 0.3412 0.4344 0.8451; neighbours 4 Cu at 2.36–2.83 Å, 1 Sb at 2.62 Å
Se ×4 at 0.5003 0.7500 0.6400; neighbours 4 Cu at 2.41–2.51 Å, 1 Sb at 2.58 Å
Volume 142.8 Å³ per formula unit, formation energy -43 kcal/mol